## Polymorphs of Pm3Y (calculated, ±3 kJ/mol)

1) I4/mmm, 130.5 Å³ per formula unit, energy above the lowest 3.4 kJ/mol; a = 5.081 Å, c = 10.107 Å
   Pm (0.000, 0.500, 0.250): 4 Y at 3.58 Å, 8 Pm at 3.58 Å
   Pm (0.500, 0.500, 0.000): 8 Pm at 3.58 Å, 4 Y at 3.59 Å
   Y (0.500, 0.500, 0.500): 12 Pm at 3.58 Å
2) Pm-3m, 130.3 Å³ per formula unit, energy above the lowest 3.2 kJ/mol; a = 5.070 Å
   Pm (0.000, 0.500, 0.500): 8 Pm at 3.59 Å, 4 Y at 3.59 Å
   Y (0.000, 0.000, 0.000): 12 Pm at 3.59 Å
3) P6_3/mmc, 132.3 Å³ per formula unit, energy above the lowest 0.0 kJ/mol; a = 7.254 Å, c = 5.805 Å
   Pm (0.334, 0.167, 0.750): 4 Y at 3.58–3.63 Å, 8 Pm at 3.58–3.63 Å
   Y (0.667, 0.333, 0.250): 12 Pm at 3.58–3.63 Å